## Relaxed crystal structures (calculated, machine-learned potential, ±0.03 eV per atom)

Bi14Mo5O36
Space group C2 (No. 5), 110 atoms in the conventional cell
Cell: a = 34.239 Å, b = 5.601 Å, c = 8.623 Å, β = 99.43 °
Bi ×4 at 0.7566 0.4990 0.6886; neighbours 5 O at 2.08–2.63 Å
Bi ×4 at 0.7096 0.5583 0.0335; neighbours 5 O at 2.12–2.84 Å
Bi ×4 at 0.6798 0.0128 0.7232; neighbours 7 O at 2.13–2.92 Å
Bi ×4 at 0.6310 0.9719 0.0644; neighbours 6 O at 2.19–2.76 Å
Bi ×4 at 0.6059 0.4797 0.7677; neighbours 8 O at 2.21–2.82 Å
Bi ×4 at 0.5521 0.5082 0.1069; neighbours 7 O at 2.18–2.79 Å
Bi ×4 at 0.5266 0.0093 0.8280; neighbours 8 O at 2.18–2.91 Å
Mo ×2 at 0.5000 0.5095 0.5000; neighbours 4 O at 1.77 Å
Mo ×4 at 0.9174 0.4914 0.5591; neighbours 5 O at 1.76–2.60 Å
Mo ×4 at 0.8390 0.0125 0.5976; neighbours 6 O at 1.76–2.45 Å
O ×4 at 0.7324 0.2072 0.8084; neighbours 3 Bi at 2.13–2.37 Å
O ×4 at 0.7306 0.7262 0.8430; neighbours 4 Bi at 2.12–2.84 Å
O ×4 at 0.6489 0.2100 0.8790; neighbours 3 Bi at 2.15–2.24 Å
O ×4 at 0.6521 0.7246 0.9002; neighbours 4 Bi at 2.19–2.51 Å
O ×4 at 0.5724 0.2794 0.9267; neighbours 4 Bi at 2.21–2.76 Å
O ×4 at 0.5762 0.7690 0.9514; neighbours 4 Bi at 2.23–2.59 Å
O ×2 at 0.5000 0.2127 0.0000; neighbours 4 Bi at 2.18–2.50 Å
O ×2 at 0.5000 0.7080 0.0000; neighbours 4 Bi at 2.18–2.51 Å
O ×4 at 0.9527 0.3861 0.7186; neighbours 1 Mo at 1.78 Å, 2 Bi at 2.62–2.64 Å
O ×4 at 0.9308 0.6452 0.3943; neighbours 1 Mo at 1.79 Å, 2 Bi at 2.54–2.70 Å
O ×4 at 0.8822 0.2649 0.4903; neighbours 2 Mo at 1.78–2.34 Å, 2 Bi at 2.82–2.92 Å
O ×4 at 0.8904 0.7051 0.6475; neighbours 2 Mo at 1.76–2.45 Å
O ×4 at 0.8702 0.1100 0.7773; neighbours 1 Mo at 1.82 Å, 2 Bi at 2.45–2.74 Å
O ×4 at 0.8406 0.8808 0.4014; neighbours 1 Mo at 1.85 Å, 2 Bi at 2.38–2.58 Å
O ×4 at 0.8056 0.2503 0.5472; neighbours 1 Mo at 1.76 Å, 2 Bi at 2.63–2.87 Å
O ×4 at 0.8075 0.8082 0.6730; neighbours 1 Mo at 1.77 Å, 1 Bi at 2.48 Å
O ×4 at 0.5407 0.6930 0.5751; neighbours 2 Mo at 1.77–2.60 Å, 2 Bi at 2.82–2.91 Å
O ×4 at 0.5111 0.3396 0.3391; neighbours 1 Mo at 1.77 Å, 2 Bi at 2.56–2.79 Å
O ×4 at 0.8008 0.4109 0.8747; neighbours 3 Bi at 2.08–2.33 Å
Volume 815.6 Å³ per formula unit, formation energy -84.92 eV per formula unit

Bi14MoO24
Space group P1 (No. 1), 78 atoms in the conventional cell
Cell: a = 10.555 Å, b = 10.606 Å, c = 12.291 Å, α = 89.82 °, β = 89.73 °, γ = 71.12 °
Bi: neighbours 5 to 8 O at 2.07–2.92 Å
Mo: neighbours 4 O at 1.77 Å
O: neighbours 0 to 4 Bi at 2.07–2.92 Å, 0 to 1 Mo at 1.77 Å
Volume 651.0 Å³ per formula unit, formation energy -50.14 eV per formula unit

Rb2BiMoPO8
Space group Ibca (No. 73), 104 atoms in the conventional cell
Cell: a = 7.041 Å, b = 12.433 Å, c = 20.336 Å
Rb ×16 at 0.4647 0.5835 0.6569; neighbours 8 O at 2.81–3.20 Å
Bi ×8 at 0.2500 0.1678 0.0000; neighbours 8 O at 2.35–2.58 Å
Mo ×8 at 0.0000 0.2500 0.8364; neighbours 4 O at 1.75–1.79 Å
P ×8 at 0.2500 0.9278 0.0000; neighbours 4 O at 1.54 Å
O ×16 at 0.7750 0.5023 0.4404; neighbours 1 P at 1.54 Å, 1 Bi at 2.39 Å, 2 Rb at 2.81–2.88 Å
O ×16 at 0.2031 0.2179 0.8854; neighbours 1 Mo at 1.79 Å, 1 Bi at 2.43 Å, 2 Rb at 3.00–3.20 Å
O ×16 at 0.0803 0.3510 0.0100; neighbours 1 P at 1.54 Å, 2 Bi at 2.35–2.58 Å, 1 Rb at 3.11 Å
O ×16 at 0.4395 0.6387 0.2878; neighbours 1 Mo at 1.75 Å, 3 Rb at 2.83–3.14 Å
Volume 222.5 Å³ per formula unit, formation energy -28.39 eV per formula unit

TlBiMo2O8
Space group P2_1/c (No. 14), 48 atoms in the conventional cell
Cell: a = 11.781 Å, b = 11.863 Å, c = 5.110 Å, β = 93.57 °
Tl ×4 at 0.6252 0.3766 0.9755; neighbours 8 O at 2.75–3.09 Å
Bi ×4 at 0.1227 0.1209 0.5067; neighbours 8 O at 2.22–2.72 Å
Mo ×4 at 0.8839 0.1131 0.9762; neighbours 4 O at 1.72–1.81 Å
Mo ×4 at 0.3489 0.1562 0.9932; neighbours 6 O at 1.71–2.43 Å
O ×4 at 0.2234 0.8056 0.9083; neighbours 1 Mo at 1.72 Å, 2 Tl at 2.84–2.86 Å
O ×4 at 0.9905 0.2000 0.8549; neighbours 1 Mo at 1.77 Å, 2 Bi at 2.61–2.72 Å
O ×4 at 0.1818 0.5290 0.7852; neighbours 1 Mo at 1.80 Å, 1 Bi at 2.24 Å, 1 Tl at 2.75 Å
O ×4 at 0.4385 0.2135 0.7546; neighbours 2 Mo at 1.80–2.26 Å, 2 Tl at 2.90–3.09 Å
O ×4 at 0.9538 0.4648 0.7445; neighbours 1 Mo at 1.81 Å, 2 Bi at 2.45–2.54 Å
O ×4 at 0.2368 0.2891 0.7246; neighbours 2 Mo at 1.94–2.43 Å, 2 Bi at 2.29–2.62 Å
O ×4 at 0.2601 0.0609 0.7902; neighbours 1 Mo at 1.82 Å, 1 Bi at 2.22 Å, 1 Tl at 2.95 Å
O ×4 at 0.4281 0.4403 0.6727; neighbours 1 Mo at 1.71 Å, 2 Tl at 2.81–2.91 Å
Volume 178.2 Å³ per formula unit, formation energy -20.77 eV per formula unit